Crystal structures (calculated, ±0.07 eV/atom)

### UCo5Sn
Space group Pnnm (No. 58), 56 atoms in the conventional cell
Cell: a = 10.295 Å, b = 15.981 Å, c = 4.771 Å
U ×4 at 0.6130 0.2470 0.5000; neighbours 15 Co at 2.71–3.28 Å, 4 Sn at 3.21–3.30 Å, 6 U at 4.76–4.84 Å
U ×2 at 0.0000 0.5000 0.5000; neighbours 18 Co at 2.75–3.14 Å, 2 Sn at 3.25 Å, 6 U at 4.76 Å
U ×2 at 0.5000 0.5000 0.0000; neighbours 12 Co at 2.88–3.24 Å, 6 Sn at 3.20–3.24 Å, 6 U at 4.77–4.84 Å
Co ×8 at 0.6350 0.8398 0.2462; neighbours 7 Co at 2.35–2.50 Å, 2 Sn at 2.68 Å, 3 U at 3.14–3.21 Å
Co ×4 at 0.5741 0.1710 0.0000; neighbours 8 Co at 2.44–2.91 Å, 3 U at 2.71–2.84 Å, 1 Sn at 2.75 Å
Co ×8 at 0.7435 0.0907 0.7505; neighbours 7 Co at 2.38–2.51 Å, 2 Sn at 2.66–2.68 Å, 3 U at 3.08–3.24 Å
Co ×4 at 0.3474 0.6540 0.0000; neighbours 7 Co at 2.49–3.24 Å, 3 Sn at 2.54–2.90 Å, 3 U at 2.89–2.92 Å
Co ×4 at 0.7006 0.7182 0.5000; neighbours 7 Co at 2.39–2.54 Å, 2 Sn at 2.69 Å, 3 U at 3.10–3.28 Å
Co ×4 at 0.5421 0.5977 0.5000; neighbours 6 Co at 2.51–3.24 Å, 4 Sn at 2.55–2.91 Å, 3 U at 2.88–2.95 Å
Co ×4 at 0.1902 0.5358 0.0000; neighbours 7 Co at 2.40–2.49 Å, 2 Sn at 2.67 Å, 3 U at 3.14–3.24 Å
Co ×4 at 0.4646 0.9171 0.5000; neighbours 9 Co at 2.44–2.80 Å, 3 U at 2.74 Å
Sn ×4 at 0.5872 0.6921 0.0000; neighbours 10 Co at 2.54–2.86 Å, 4 U at 3.20–3.30 Å
Sn ×4 at 0.6961 0.4453 0.5000; neighbours 10 Co at 2.55–2.91 Å, 4 U at 3.24–3.28 Å
Volume 98.1 Å³ per formula unit, formation energy −0.178 eV/atom

### VCoSn
Space group F-43m (No. 216), 12 atoms in the conventional cell
Cell: a = 5.954 Å
V ×4 at 0.2500 0.7500 0.2500; neighbours 4 Co at 2.58 Å, 4 Sn at 2.58 Å
Co ×4 at 0.0000 0.0000 0.0000; neighbours 4 V at 2.58 Å, 6 Sn at 2.98 Å
Sn ×4 at 0.5000 0.5000 0.5000; neighbours 4 V at 2.58 Å, 6 Co at 2.98 Å
Volume 52.8 Å³ per formula unit, formation energy 0.415 eV/atom

### VCo2Sn
Space group Fm-3m (No. 225), 16 atoms in the conventional cell
Cell: a = 5.997 Å
V ×4 at 0.0000 0.0000 0.0000; neighbours 8 Co at 2.60 Å, 6 Sn at 3.00 Å
Co ×8 at 0.7500 0.2500 0.2500; neighbours 4 V at 2.60 Å, 4 Sn at 2.60 Å, 6 Co at 3.00 Å
Sn ×4 at 0.5000 0.5000 0.5000; neighbours 8 Co at 2.60 Å, 6 V at 3.00 Å
Volume 53.9 Å³ per formula unit, formation energy −0.143 eV/atom

### Y6Co2Sn
Space group Immm (No. 71), 36 atoms in the conventional cell
Cell: a = 9.425 Å, b = 9.609 Å, c = 10.001 Å
Y ×8 at 0.5000 0.7044 0.2369; neighbours 2 Co at 2.71–3.22 Å, 2 Sn at 3.08–3.28 Å, 10 Y at 3.41–4.74 Å
Y ×8 at 0.7826 0.6835 0.0000; neighbours 3 Co at 2.93–3.07 Å, 2 Sn at 3.19–3.67 Å, 10 Y at 3.50–4.10 Å
Y ×8 at 0.3116 0.0000 0.8246; neighbours 3 Co at 2.77–2.92 Å, 10 Y at 3.41–3.70 Å, 1 Sn at 3.42 Å
Co ×4 at 0.0000 0.3418 0.5000; neighbours 8 Y at 2.71–3.07 Å, 1 Co at 3.04 Å, 1 Sn at 3.28 Å
Co ×4 at 0.5000 0.0000 0.6123; neighbours 1 Co at 2.25 Å, 8 Y at 2.77–3.22 Å
Sn ×2 at 0.5000 0.5000 0.5000; neighbours 12 Y at 3.28–3.67 Å
Sn ×2 at 0.0000 0.0000 0.5000; neighbours 8 Y at 3.08–3.19 Å, 2 Co at 3.28 Å
Volume 226.4 Å³ per formula unit, formation energy −0.369 eV/atom

---

Crystal structure (±0.05 eV/atom)

Y7Co6Sn23
Space group P-3m1 (No. 164), 36 atoms in the conventional cell
Cell: a = 9.614 Å, c = 9.797 Å
Y ×1 at 0.0000 0.0000 0.5000
Y ×6 at 0.4781 0.9562 0.1938
Co ×6 at 0.8316 0.6632 0.3008
Sn ×2 at 0.6667 0.3333 0.6133
Sn ×6 at 0.7805 0.5610 0.0456
Sn ×6 at 0.8832 0.1168 0.7760
Sn ×1 at 0.0000 0.0000 0.0000
Sn ×6 at 0.6526 0.6526 0.5000
Sn ×2 at 0.6667 0.3333 0.3198
Volume 784.2 Å³ per formula unit, formation energy −0.494 eV/atom
Same arrangement of atoms: Ho7Co6Sn23